Relaxed crystal structures (computed, ±5 kJ/mol per atom)

### LiBiP2O8
Space group P1 (No. 1), 36 atoms in the conventional cell
Cell: a = 7.515 Å, b = 8.295 Å, c = 8.530 Å, α = 61.08 °, β = 89.57 °, γ = 83.94 °
Li ×1 at 0.3789 0.6695 0.0028; neighbours 4 O at 1.85–2.25 Å
Li ×1 at 0.5371 0.7425 0.6368; neighbours 4 O at 1.89–2.17 Å
Li ×1 at 0.4757 0.2748 0.3561; neighbours 4 O at 1.91–2.09 Å
Bi ×1 at 0.0851 0.6681 0.6642; neighbours 6 O at 2.02–2.09 Å
Bi ×1 at 0.0030 0.0159 0.9976; neighbours 6 O at 2.05–2.10 Å
Bi ×1 at 0.9182 0.3463 0.3376; neighbours 6 O at 2.04–2.07 Å
P ×1 at 0.2277 0.6273 0.3270; neighbours 4 O at 1.49–1.56 Å
P ×1 at 0.2399 0.3037 0.0634; neighbours 4 O at 1.47–1.60 Å
P ×1 at 0.2276 0.0311 0.6528; neighbours 4 O at 1.47–1.58 Å
P ×1 at 0.7704 0.7135 0.9424; neighbours 4 O at 1.49–1.56 Å
P ×1 at 0.7803 0.9860 0.3453; neighbours 4 O at 1.47–1.58 Å
P ×1 at 0.7735 0.3954 0.6725; neighbours 4 O at 1.46–1.57 Å
O ×1 at 0.2067 0.5201 0.9227; neighbours 1 P at 1.60 Å, 1 Bi at 2.09 Å, 1 Li at 2.20 Å
O ×1 at 0.2677 0.8540 0.6278; neighbours 1 P at 1.58 Å, 1 Bi at 2.08 Å, 1 Li at 2.12 Å
O ×1 at 0.1800 0.2081 0.9584; neighbours 1 P at 1.55 Å, 1 Bi at 2.09 Å
O ×1 at 0.5789 0.7630 0.8782; neighbours 1 P at 1.49 Å, 2 Li at 1.85–2.17 Å
O ×1 at 0.9678 0.8819 0.4309; neighbours 1 P at 1.55 Å, 1 Bi at 2.04 Å
O ×1 at 0.0459 0.5547 0.3292; neighbours 1 P at 1.55 Å, 1 Bi at 2.04 Å
O ×1 at 0.1943 0.9362 0.8594; neighbours 1 P at 1.58 Å, 1 Bi at 2.10 Å, 1 Li at 2.25 Å
O ×1 at 0.8015 0.5024 0.0830; neighbours 1 P at 1.56 Å, 1 Bi at 2.06 Å
O ×1 at 0.1898 0.8402 0.2027; neighbours 1 P at 1.55 Å, 1 Bi at 2.07 Å
O ×1 at 0.6272 0.4898 0.7231; neighbours 1 P at 1.46 Å, 1 Li at 1.90 Å
O ×1 at 0.8123 0.1808 0.7948; neighbours 1 P at 1.56 Å, 1 Bi at 2.06 Å
O ×1 at 0.6317 0.8723 0.4087; neighbours 1 P at 1.47 Å, 1 Li at 1.89 Å
O ×1 at 0.8180 0.0811 0.1419; neighbours 1 P at 1.56 Å, 1 Bi at 2.05 Å
O ×1 at 0.9627 0.4565 0.6769; neighbours 1 P at 1.57 Å, 1 Bi at 2.02 Å
O ×1 at 0.8405 0.8130 0.0382; neighbours 1 P at 1.54 Å, 1 Bi at 2.08 Å
O ×1 at 0.7365 0.4235 0.4790; neighbours 1 P at 1.57 Å, 1 Bi at 2.07 Å
O ×1 at 0.3754 0.1453 0.5850; neighbours 1 P at 1.47 Å, 1 Li at 1.91 Å
O ×1 at 0.3738 0.5429 0.2614; neighbours 1 P at 1.49 Å, 2 Li at 1.93–2.02 Å
O ×1 at 0.2711 0.5959 0.5189; neighbours 1 P at 1.56 Å, 1 Bi at 2.09 Å
O ×1 at 0.8837 0.7590 0.7764; neighbours 1 P at 1.55 Å, 1 Bi at 2.05 Å
O ×1 at 0.7408 0.1570 0.3792; neighbours 1 P at 1.58 Å, 1 Bi at 2.07 Å, 1 Li at 2.09 Å
O ×1 at 0.4260 0.2610 0.1355; neighbours 1 P at 1.47 Å, 1 Li at 1.98 Å
O ×1 at 0.1106 0.2550 0.2193; neighbours 1 P at 1.56 Å, 1 Bi at 2.04 Å
O ×1 at 0.0398 0.1317 0.5718; neighbours 1 P at 1.54 Å, 1 Bi at 2.06 Å
Volume 154.1 Å³ per formula unit, formation energy -2251 kJ/mol

### Pm3Dy
Space group Pm-3m (No. 221), 4 atoms in the conventional cell
Cell: a = 5.030 Å
Pm ×3 at 0.5000 0.0000 0.0000; neighbours 4 Dy at 3.56 Å, 8 Pm at 3.56 Å
Dy ×1 at 0.5000 0.5000 0.5000; neighbours 12 Pm at 3.56 Å
Volume 127.3 Å³ per formula unit, formation energy 7 kJ/mol
Same arrangement of atoms: Pt3Ga, Y3Al, LiPt3, Tl3Bi

### Ga4SiO8
Space group C2/m (No. 12), 26 atoms in the conventional cell
Cell: a = 12.220 Å, b = 2.936 Å, c = 9.273 Å, β = 126.26 °
Ga ×4 at 0.2437 0.0000 0.1432; neighbours 6 O at 1.90–2.09 Å
Ga ×4 at 0.0399 0.5000 0.2236; neighbours 4 O at 1.81–1.87 Å
Si ×2 at 0.0000 0.0000 0.5000; neighbours 6 O at 1.71–1.87 Å
O ×4 at 0.1158 0.0000 0.2032; neighbours 3 Ga at 1.81–1.94 Å
O ×4 at 0.6520 0.5000 0.7073; neighbours 1 Si at 1.71 Å, 2 Ga at 1.90 Å
O ×4 at 0.8547 0.5000 0.0372; neighbours 4 Ga at 1.87–2.09 Å
O ×4 at 0.0560 0.5000 0.4328; neighbours 1 Ga at 1.83 Å, 2 Si at 1.87 Å
Volume 134.1 Å³ per formula unit, formation energy -3038 kJ/mol

### CuS
Space group F-43m (No. 216), 8 atoms in the conventional cell
Cell: a = 5.167 Å
Cu ×4 at 0.2500 0.7500 0.2500; neighbours 4 S at 2.24 Å
S ×4 at 0.5000 0.5000 0.5000; neighbours 4 Cu at 2.24 Å
Volume 34.5 Å³ per formula unit, formation energy -35 kJ/mol
Same arrangement of atoms: TlP, BP, RuN, BN

### W7P2O25
Space group P2_1/c (No. 14), 68 atoms in the conventional cell
Cell: a = 5.278 Å, b = 6.540 Å, c = 27.074 Å, β = 100.88 °
P ×4 at 0.3093 0.2015 0.2911; neighbours 4 O at 1.52 Å
W ×4 at 0.9433 0.1735 0.4441; neighbours 6 O at 1.85–1.95 Å
W ×4 at 0.8333 0.5098 0.3296; neighbours 6 O at 1.80–2.03 Å
W ×4 at 0.6065 0.3457 0.1135; neighbours 6 O at 1.82–2.00 Å
W ×2 at 0.5000 0.0000 0.0000; neighbours 6 O at 1.89–1.93 Å
O ×4 at 0.1126 0.3478 0.3056; neighbours 1 P at 1.52 Å, 1 W at 2.02 Å
O ×4 at 0.5737 0.3006 0.2954; neighbours 1 P at 1.52 Å, 1 W at 2.03 Å
O ×4 at 0.9241 0.1947 0.1436; neighbours 2 W at 1.81–1.98 Å
O ×4 at 0.4280 0.1500 0.1520; neighbours 2 W at 1.80–2.00 Å
O ×4 at 0.2072 0.4729 0.9163; neighbours 2 W at 1.82–1.95 Å
O ×2 at 0.0000 0.0000 0.5000; neighbours 2 W at 1.87 Å
O ×4 at 0.5574 0.1674 0.0600; neighbours 2 W at 1.84–1.93 Å
O ×4 at 0.8848 0.1565 0.8848; neighbours 2 W at 1.83–1.93 Å
O ×4 at 0.6710 0.9915 0.6767; neighbours 1 P at 1.53 Å, 1 W at 1.99 Å
O ×4 at 0.2157 0.3598 0.7362; neighbours 1 P at 1.53 Å, 1 W at 1.95 Å
O ×4 at 0.6785 0.1935 0.9674; neighbours 2 W at 1.85–1.89 Å
O ×4 at 0.1884 0.1419 0.9760; neighbours 2 W at 1.86–1.89 Å
O ×4 at 0.3006 0.0220 0.5924; neighbours 2 W at 1.83–1.95 Å
Volume 458.9 Å³ per formula unit, formation energy -7405 kJ/mol

### FeTi2O5
Space group P2_1 (No. 4), 48 atoms in the conventional cell
Cell: a = 5.228 Å, b = 10.012 Å, c = 10.536 Å, β = 96.60 °
Ti ×2 at 0.4448 0.4384 0.7086; neighbours 6 O at 1.80–2.11 Å
Ti ×2 at 0.4431 0.0628 0.7125; neighbours 6 O at 1.80–2.19 Å
Ti ×2 at 0.3351 0.2486 0.9367; neighbours 6 O at 1.86–2.15 Å
Ti ×2 at 0.2148 0.9387 0.9604; neighbours 6 O at 1.82–2.25 Å
Ti ×2 at 0.1088 0.4333 0.3755; neighbours 6 O at 1.82–2.13 Å
Ti ×2 at 0.1030 0.0652 0.3780; neighbours 6 O at 1.83–2.15 Å
Fe ×2 at 0.3411 0.7484 0.7313; neighbours 6 O at 2.01–2.25 Å
Fe ×2 at 0.2209 0.5639 0.9529; neighbours 6 O at 1.98–2.30 Å
Fe ×2 at 0.0137 0.7494 0.3988; neighbours 6 O at 1.99–2.23 Å
O ×2 at 0.5898 0.8879 0.6847; neighbours 2 Ti at 1.82–1.95 Å, 1 Fe at 2.01 Å
O ×2 at 0.5951 0.6124 0.6831; neighbours 2 Ti at 1.83–1.94 Å, 1 Fe at 2.01 Å
O ×2 at 0.2982 0.2513 0.7483; neighbours 3 Ti at 1.97–2.08 Å, 1 Fe at 2.12 Å
O ×2 at 0.1463 0.5597 0.7648; neighbours 2 Ti at 1.87–2.11 Å, 2 Fe at 1.98–2.19 Å
O ×2 at 0.1386 0.9379 0.7751; neighbours 3 Ti at 1.93–2.19 Å, 1 Fe at 2.25 Å
O ×2 at 0.5355 0.4266 0.8908; neighbours 3 Ti at 1.92–2.15 Å, 1 Fe at 2.30 Å
O ×2 at 0.5193 0.0714 0.8929; neighbours 3 Ti at 1.90–2.25 Å, 1 Fe at 2.00 Å
O ×2 at 0.4004 0.7634 0.9294; neighbours 2 Ti at 1.86–2.05 Å, 2 Fe at 2.08–2.23 Å
O ×2 at 0.0761 0.3720 0.9838; neighbours 2 Ti at 1.82–1.94 Å, 1 Fe at 2.10 Å
O ×2 at 0.1118 0.1185 0.9856; neighbours 2 Ti at 1.86–1.91 Å, 1 Fe at 2.00 Å
O ×2 at 0.2654 0.8871 0.3557; neighbours 2 Ti at 1.80–2.00 Å, 1 Fe at 1.99 Å
O ×2 at 0.2662 0.6136 0.3499; neighbours 2 Ti at 1.80–2.02 Å, 1 Fe at 2.00 Å
O ×2 at 0.9884 0.2511 0.4031; neighbours 2 Ti at 1.96–1.98 Å, 2 Fe at 2.09 Å
O ×2 at 0.8097 0.9376 0.4397; neighbours 3 Ti at 1.93–2.15 Å, 1 Fe at 2.23 Å
O ×2 at 0.8181 0.5606 0.4341; neighbours 3 Ti at 1.94–2.13 Å, 1 Fe at 2.20 Å
Volume 91.3 Å³ per formula unit, formation energy -2177 kJ/mol

### Ce2Rh3Ge5
Space group Ibam (No. 72), 40 atoms in the conventional cell
Cell: a = 10.088 Å, b = 11.954 Å, c = 5.979 Å
Ce ×8 at 0.2690 0.1339 0.5000; neighbours 10 Ge at 3.00–3.28 Å, 7 Rh at 3.16–3.51 Å, 4 Ce at 4.10–4.38 Å
Ge ×4 at 0.5000 0.0000 0.2500; neighbours 4 Rh at 2.49 Å, 4 Ce at 3.20 Å
Ge ×8 at 0.5000 0.7230 0.7500; neighbours 3 Rh at 2.46–2.67 Å, 2 Ge at 2.65 Å, 4 Ce at 3.25–3.28 Å
Ge ×8 at 0.8401 0.9007 0.0000; neighbours 3 Rh at 2.40–2.50 Å, 2 Ge at 2.65 Å, 4 Ce at 3.00–3.27 Å
Rh ×4 at 0.5000 0.5000 0.7500; neighbours 6 Ge at 2.50–2.67 Å, 2 Rh at 2.99 Å, 4 Ce at 3.49 Å
Rh ×8 at 0.6070 0.8598 0.0000; neighbours 5 Ge at 2.40–2.49 Å, 5 Ce at 3.16–3.51 Å
Volume 180.3 Å³ per formula unit, formation energy -894 kJ/mol

### BaLa2Cl8
Space group C2/m (No. 12), 22 atoms in the conventional cell
Cell: a = 8.662 Å, b = 12.730 Å, c = 5.413 Å, β = 103.76 °
Ba ×2 at 0.0000 0.0000 0.5000; neighbours 12 Cl at 3.11–3.60 Å
La ×4 at 0.5000 0.8197 0.0000; neighbours 8 Cl at 2.87–2.90 Å
Cl ×8 at 0.1915 0.1302 0.0819; neighbours 2 La at 2.88–2.90 Å, 2 Ba at 3.52–3.60 Å
Cl ×4 at 0.3788 0.0000 0.6908; neighbours 2 La at 2.89 Å, 1 Ba at 3.20 Å
Cl ×4 at 0.5000 0.2555 0.5000; neighbours 2 La at 2.87 Å, 1 Ba at 3.11 Å
Volume 289.9 Å³ per formula unit, formation energy -2979 kJ/mol


Relaxed crystal structures (±0.05 eV per atom)

CuZn2InTe4
Space group I-42m (No. 121), 16 atoms in the conventional cell
Cell: a = 6.140 Å, c = 12.252 Å
Zn ×4; neighbours 4 Te at 2.64 Å
In ×2; neighbours 4 Te at 2.77 Å
Cu ×2; neighbours 4 Te at 2.58 Å
Te ×8; neighbours 1 Cu at 2.58 Å, 2 Zn at 2.64 Å, 1 In at 2.77 Å
Volume 231.0 Å³ per formula unit, formation energy -3.91 eV per formula unit
Same arrangement of atoms: Fe2AgGaTe4, MnAg2GeTe4, AgZn2GaSe4, MnAg2SnTe4

---

LiZnRhF6
Space group P4_2nm (No. 102), 18 atoms in the conventional cell
Cell: a = 4.638 Å, c = 9.194 Å
Li ×2; neighbours 6 F at 2.00–2.02 Å
Zn ×2; neighbours 6 F at 2.01–2.04 Å
Rh ×2; neighbours 6 F at 1.96 Å
F ×4; neighbours 1 Rh at 1.97 Å, 1 Li at 2.00 Å, 1 Zn at 2.04 Å
F ×4; neighbours 1 Rh at 1.97 Å, 1 Zn at 2.01 Å, 1 Li at 2.02 Å
F ×4; neighbours 1 Rh at 1.96 Å, 1 Li at 2.00 Å, 1 Zn at 2.01 Å
Volume 98.9 Å³ per formula unit, formation energy -21.29 eV per formula unit
Same arrangement of atoms: FeTiNbO6, CrFeTeO6, CrTiTaO6, FeTiSbO6

---

LaNi9Si2
Space group I4_1/amd (No. 141), 48 atoms in the conventional cell
Cell: a = 9.821 Å, c = 6.217 Å
La ×4; neighbours 18 Ni at 3.06–3.18 Å, 4 Si at 3.39 Å, 4 La at 5.15 Å
Si ×8; neighbours 10 Ni at 2.33–2.58 Å, 2 La at 3.39 Å
Ni ×4; neighbours 4 Si at 2.58 Å, 8 Ni at 2.62 Å, 2 La at 3.11 Å
Ni ×32; neighbours 2 Si at 2.33–2.38 Å, 8 Ni at 2.42–2.62 Å, 2 La at 3.06–3.18 Å
Volume 149.9 Å³ per formula unit, formation energy -5.38 eV per formula unit
Same arrangement of atoms: ThCo9Si2

---

Mg7Ce
Space group P-6m2 (No. 187), 8 atoms in the conventional cell
Cell: a = 6.699 Å, c = 5.156 Å
Ce ×1; neighbours 12 Mg at 3.26–3.35 Å
Mg ×3; neighbours 10 Mg at 3.18–3.48 Å, 2 Ce at 3.35 Å
Mg ×3; neighbours 10 Mg at 3.18–3.46 Å, 2 Ce at 3.26 Å
Mg ×1; neighbours 12 Mg at 3.27–3.35 Å
Volume 200.3 Å³ per formula unit, formation energy 0.09 eV per formula unit
Same arrangement of atoms: Mg7Ti

---

DyFe10V2N
Space group Immm (No. 71), 28 atoms in the conventional cell
Cell: a = 4.754 Å, b = 8.565 Å, c = 8.567 Å
Dy ×2; neighbours 2 N at 2.38 Å, 18 Fe at 3.05–3.25 Å, 2 V at 3.08 Å
V ×4; neighbours 1 V at 2.40 Å, 12 Fe at 2.62–2.92 Å, 1 Dy at 3.08 Å
Fe ×4; neighbours 1 N at 1.92 Å, 8 Fe at 2.46–2.71 Å, 2 V at 2.65 Å, 2 Dy at 3.06 Å
Fe ×4; neighbours 1 N at 1.91 Å, 8 Fe at 2.46–2.71 Å, 2 V at 2.65 Å, 2 Dy at 3.05 Å
Fe ×8; neighbours 8 Fe at 2.38–2.62 Å, 2 V at 2.62 Å, 2 Dy at 3.25 Å
Fe ×4; neighbours 9 Fe at 2.40–2.66 Å, 4 V at 2.92 Å, 1 Dy at 3.08 Å
N ×2; neighbours 4 Fe at 1.91 Å, 2 Dy at 2.38 Å
Volume 174.4 Å³ per formula unit, formation energy -1.67 eV per formula unit

---

VB6O6
Space group P-1 (No. 2), 13 atoms in the conventional cell
Cell: a = 3.092 Å, b = 6.098 Å, c = 6.707 Å, α = 105.84 °, β = 97.61 °, γ = 99.93 °
V ×1; neighbours 6 O at 1.98–2.09 Å
B ×2; neighbours 2 O at 1.38–1.40 Å, 1 B at 1.79 Å
B ×2; neighbours 2 O at 1.35–1.37 Å, 1 B at 1.67 Å
B ×2; neighbours 1 O at 1.51 Å, 3 B at 1.68–1.80 Å
O ×2; neighbours 1 B at 1.38 Å, 2 V at 1.98–2.01 Å
O ×2; neighbours 2 B at 1.37–1.51 Å, 1 V at 2.09 Å
O ×2; neighbours 2 B at 1.35–1.40 Å
Volume 117.7 Å³ per formula unit, formation energy -23.36 eV per formula unit